Lowest-energy products of mixtures of solids, 0 K (calculated)

3 HgCl2 + 2 Gd ⟶ 3 Hg + 2 GdCl3
Formation energies (eV): HgCl2 -2.3834; Gd 0.0000; Hg 0.0000; GdCl3 -10.5269.
ΔE = 3×(0.0000) + 2×(-10.5269) − 3×(-2.3834) − 2×(0.0000) ≈ -13.90 ± 0.2 eV

HgTe + MnTe: no products of lower energy found

3 Yb2Se3 + Pb ⟶ PbSe + 2 Yb3Se4
Formation energies (eV): Yb2Se3 -9.317; Pb 0.000; PbSe -1.014; Yb3Se4 -13.774.
ΔE = 1×(-1.014) + 2×(-13.774) − 3×(-9.317) − 1×(0.000) ≈ -0.61 ± 0.6 eV

ErN + P3N5: no products of lower energy found

K2Se + Bi2Se3 ⟶ 2 KBiSe2
Formation energies (eV): K2Se -3.842; Bi2Se3 -1.529; KBiSe2 -3.074.
ΔE = 2×(-3.074) − 1×(-3.842) − 1×(-1.529) ≈ -0.78 ± 0.2 eV

4 HgCl2 + 2 Ti ⟶ 2 Hg + Hg2Cl2 + 2 TiCl3
Formation energies (eV): HgCl2 -2.3834; Ti 0.0000; Hg 0.0000; Hg2Cl2 -2.7272; TiCl3 -7.4856.
ΔE = 2×(0.0000) + 1×(-2.7272) + 2×(-7.4856) − 4×(-2.3834) − 2×(0.0000) ≈ -8.16 ± 0.3 eV


TlCl + NdCl3: no products of lower energy found

Tm2S3 + SnS2: no products of lower energy found

LiCl + Er: no products of lower energy found

Na2Te + Gd2Te3: no products of lower energy found

InBr3 + SiBr4: no products of lower energy found

3 PBr5 + 5 Sc ⟶ 3 P + 5 ScBr3
Formation energies (kJ/mol): PBr5 -191.32; Sc 0.00; P 0.00; ScBr3 -711.06.
ΔE = 3×(0.00) + 5×(-711.06) − 3×(-191.32) − 5×(0.00) ≈ -2981 ± 40 kJ/mol

ThI4 + BI3: no products of lower energy found

TaBr5 + 5 Cs ⟶ Ta + 5 CsBr
Formation energies (kJ/mol): TaBr5 -580; Cs 0; Ta 0; CsBr -400.
ΔE = 1×(0) + 5×(-400) − 1×(-580) − 5×(0) = -1420 ± 20 kJ/mol


3 Ga2O3 + 10 Rb -> RbGa3 + 3 Rb3GaO3
Formation energies (eV): Ga2O3 -11.388; Rb 0.000; RbGa3 -0.783; Rb3GaO3 -12.790.
ΔE = 1×(-0.783) + 3×(-12.790) − 3×(-11.388) − 10×(0.000) ≈ -4.99 ± 0.5 eV

PrBr3 + MgBr2: no products of lower energy found


Zn3N2 + 2 Tm ⟶ 3 Zn + 2 TmN   −735 ± 60 kJ/mol
7 XeF6 + 6 Re ⟶ 7 Xe + 6 ReF7   −6574 ± 80 kJ/mol
IrF4 + 2 Co ⟶ Ir + 2 CoF2   −677 ± 13 kJ/mol
ZnTe + PtTe2: no products of lower energy found
In2S3 + BaS ⟶ BaIn2S4   −67 ± 15 kJ/mol
HfTe2 + Bi: no products of lower energy found
XeF6 + 2 CoF2 ⟶ 2 CoF3 + XeF4   −156 ± 9 kJ/mol
AuBr3 + TiBr4: no products of lower energy found
TmBr3 + Fe: no products of lower energy found
LuI3 + LiI: no products of lower energy found


MoTe2 + 4 Ir -> MoIr3 + IrTe2   -1.30 ± 0.3 eV
MgI2 + Be: no products of lower energy found
3 YbCl3 + Ce -> CeCl3 + 3 YbCl2   -6.01 ± 0.3 eV
8 FeCl3 + 6 Ti -> 5 Fe + 3 FeCl2 + 6 TiCl3   -21.72 ± 0.7 eV


3 CO2 + 9 EuO ⟶ 2 C + 4 Eu2O3 + EuCO3   -12.85 ± 0.5 eV
BaO + 2 Li ⟶ Ba + Li2O   -0.50 ± 0.08 eV
4 GeS2 + 5 Ti ⟶ 4 Ge + Ti5S8   -14.86 ± 0.6 eV
10 PdS + 7 Hf ⟶ 2 HfPd5 + 5 HfS2   -25.97 ± 0.9 eV
Tb2S3 + CdS: no products of lower energy found
PdI2 + PtI4: no products of lower energy found
SrF2 + NiF2: no products of lower energy found
WF6 + 6 Li ⟶ W + 6 LiF   -19.95 ± 0.3 eV